Mixtures of solids and their lowest-energy products at 0 K (calculated)

CoBr2 + TmBr3: no products of lower energy found

ThF4 + MgF2: no products of lower energy found

SbI3 + SnI4: no products of lower energy found

La2Se3 + Os: no products of lower energy found

5 Tb2Te3 + 3 GeTe = 3 Ge + 2 Tb5Te9
Formation energies (eV): Tb2Te3 -8.1573; GeTe -0.1317; Ge 0.0000; Tb5Te9 -21.0330.
ΔE = 3×(0.0000) + 2×(-21.0330) − 5×(-8.1573) − 3×(-0.1317) ≈ -0.88 ± 1.2 eV

HCl + AuCl3: no products of lower energy found

AlI3 + ErI3: no products of lower energy found

PrBr3 + SnBr2: no products of lower energy found

---

3 IrSe2 + 4 Ga = 3 Ir + 2 Ga2Se3
Formation energies (kcal/mol): IrSe2 -27; Ga 0; Ir 0; Ga2Se3 -86.
ΔE = 3×(0) + 2×(-86) − 3×(-27) − 4×(0) = -91 ± 11 kcal/mol

TaBr5 + GdBr3: no products of lower energy found

SmBr3 + Co: no products of lower energy found

NbI5 + 5 Rb = Nb + 5 RbI
Formation energies (kcal/mol): NbI5 -66.2; Rb 0.0; Nb 0.0; RbI -79.7.
ΔE = 1×(0.0) + 5×(-79.7) − 1×(-66.2) − 5×(0.0) ≈ -332 ± 5 kcal/mol